Crystal structures (computed, ±0.03 eV/atom)

Fe13Ti7O30
Space group P1 (No. 1), 50 atoms in the conventional cell
Cell: a = 5.048 Å, b = 5.443 Å, c = 20.960 Å, α = 85.13 °, β = 89.96 °, γ = 62.43 °
Ti ×1 at 0.2008 0.5915 0.0295
Ti ×1 at 0.9093 0.1869 0.1330
Ti ×1 at 0.0048 0.9872 0.4318
Ti ×1 at 0.3052 0.3918 0.3288
Ti ×1 at 0.4068 0.1888 0.6292
Ti ×1 at 0.8018 0.3930 0.8296
Ti ×1 at 0.1004 0.7911 0.7305
Fe ×1 at 0.4969 0.0042 0.0699
Fe ×1 at 0.6042 0.7965 0.2289
Fe ×1 at 0.9004 0.2083 0.2714
Fe ×1 at 0.2033 0.6066 0.1703
Fe ×1 at 0.2918 0.4051 0.4719
Fe ×1 at 0.5956 0.8054 0.3697
Fe ×1 at 0.7052 0.6016 0.6707
Fe ×1 at 0.7021 0.5931 0.5286
Fe ×1 at 0.9953 0.0019 0.5716
Fe ×1 at 0.0938 0.8085 0.8708
Fe ×1 at 0.3989 0.2039 0.7724
Fe ×1 at 0.4999 0.9973 0.9280
Fe ×1 at 0.7954 0.4036 0.9706
O ×1 at 0.9334 0.8366 0.0847
O ×1 at 0.3482 0.9053 0.1474
O ×1 at 0.4496 0.7590 0.0105
O ×1 at 0.9282 0.4336 0.1854
O ×1 at 0.0428 0.3026 0.0526
O ×1 at 0.3290 0.0509 0.2906
O ×1 at 0.4977 0.3479 0.1076
O ×1 at 0.7562 0.1031 0.3537
O ×1 at 0.8671 0.9749 0.2097
O ×1 at 0.3274 0.6359 0.3864
O ×1 at 0.4472 0.4977 0.2566
O ×1 at 0.7473 0.2318 0.4858
O ×1 at 0.8924 0.5604 0.3118
O ×1 at 0.1530 0.2955 0.5559
O ×1 at 0.2541 0.1508 0.4097
O ×1 at 0.7255 0.8403 0.5878
O ×1 at 0.8381 0.7079 0.4498
O ×1 at 0.1615 0.4313 0.6862
O ×1 at 0.2685 0.7668 0.5102
O ×1 at 0.5549 0.5176 0.7548
O ×1 at 0.6495 0.3524 0.6075
O ×1 at 0.1084 0.0412 0.7844
O ×1 at 0.2337 0.9053 0.6531
O ×1 at 0.5428 0.6362 0.8870
O ×1 at 0.6968 0.9609 0.7083
O ×1 at 0.9539 0.6987 0.9566
O ×1 at 0.0420 0.5626 0.8075
O ×1 at 0.5227 0.2435 0.9885
O ×1 at 0.6445 0.1098 0.8525
O ×1 at 0.0716 0.1734 0.9104
Volume 508.2 Å³ per formula unit, formation energy -2.297 eV/atom

---

K4Hf5O12
Space group P-3m1 (No. 164), 21 atoms in the conventional cell
Cell: a = 5.776 Å, c = 10.358 Å
K ×2 at 0.0000 0.0000 0.3215
K ×2 at 0.3333 0.6667 0.1116
Hf ×2 at 0.3333 0.6667 0.4763
Hf ×1 at 0.0000 0.0000 0.0000
Hf ×2 at 0.3333 0.6667 0.7834
O ×6 at 0.8352 0.1648 0.1215
O ×6 at 0.5099 0.4901 0.3774
Volume 299.2 Å³ per formula unit, formation energy -3.291 eV/atom

---

MgNd4Ti4Ta4O24
Space group P1 (No. 1), 37 atoms in the conventional cell
Cell: a = 5.299 Å, b = 7.584 Å, c = 11.269 Å, α = 90.11 °, β = 92.26 °, γ = 90.38 °
Nd ×1 at 0.5498 0.2540 0.9857
Nd ×1 at 0.9524 0.2458 0.5552
Nd ×1 at 0.4689 0.7504 0.9579
Nd ×1 at 0.0277 0.7461 0.4599
Mg ×1 at 0.6795 0.2784 0.2363
Ta ×1 at 0.5312 0.9927 0.3657
Ta ×1 at 0.4525 0.4958 0.6471
Ta ×1 at 0.0652 0.5130 0.1409
Ta ×1 at 0.9672 0.0001 0.8515
Ti ×1 at 0.9674 0.5040 0.8568
Ti ×1 at 0.0518 0.9998 0.1351
Ti ×1 at 0.4505 0.9796 0.6400
Ti ×1 at 0.5243 0.5087 0.3800
O ×1 at 0.8696 0.2507 0.8639
O ×1 at 0.6390 0.2511 0.3993
O ×1 at 0.1737 0.7478 0.1205
O ×1 at 0.3359 0.7505 0.6228
O ×1 at 0.3906 0.0735 0.2169
O ×1 at 0.1232 0.4433 0.7166
O ×1 at 0.6214 0.5553 0.7956
O ×1 at 0.8564 0.9541 0.2968
O ×1 at 0.6235 0.9422 0.7871
O ×1 at 0.8677 0.5324 0.2795
O ×1 at 0.3828 0.4301 0.2078
O ×1 at 0.1315 0.0543 0.7093
O ×1 at 0.9235 0.2562 0.1237
O ×1 at 0.5408 0.2501 0.6468
O ×1 at 0.0619 0.7487 0.8510
O ×1 at 0.4194 0.7493 0.3598
O ×1 at 0.7804 0.5390 0.0138
O ×1 at 0.7243 0.9568 0.5304
O ×1 at 0.2455 0.0333 0.9696
O ×1 at 0.2397 0.4646 0.4892
O ×1 at 0.2385 0.4686 0.9725
O ×1 at 0.2547 0.0310 0.4810
O ×1 at 0.7777 0.9657 0.0113
O ×1 at 0.7273 0.5420 0.5369
Volume 452.5 Å³ per formula unit, formation energy -3.334 eV/atom

---

Rb2AgSmCl6
Space group Fm-3m (No. 225), 40 atoms in the conventional cell
Cell: a = 10.658 Å
Rb ×8 at 0.2500 0.2500 0.7500
Sm ×4 at 0.5000 0.0000 0.5000
Ag ×4 at 0.5000 0.0000 0.0000
Cl ×24 at 0.7488 0.0000 0.5000
Volume 302.6 Å³ per formula unit, formation energy -2.097 eV/atom
Same arrangement of atoms: Rb2NaTaCl6, Sr2CoMoO6, Rb2LiCeI6, Cs2TlBiI6